Crystal structures (calculated, from a machine-learned potential, ±5 kJ/mol per atom)

### FeNiAs
Space group P-62m (No. 189), 9 atoms in the conventional cell
Cell: a = 6.029 Å, c = 3.583 Å
Fe ×3 at 0.5917 0.5917 0.5000; neighbours 5 As at 2.46–2.56 Å, 6 Ni at 2.72–2.80 Å, 4 Fe at 3.16 Å
Ni ×3 at 0.2522 0.2522 0.0000; neighbours 4 As at 2.29–2.35 Å, 2 Ni at 2.63 Å, 6 Fe at 2.72–2.80 Å
As ×2 at 0.6667 0.3333 0.0000; neighbours 3 Ni at 2.29 Å, 6 Fe at 2.56 Å
As ×1 at 0.0000 0.0000 0.5000; neighbours 6 Ni at 2.35 Å, 3 Fe at 2.46 Å
Volume 37.6 Å³ per formula unit, formation energy -61 kJ/mol

### Ba2PrSeO6
Space group P-1 (No. 2), 40 atoms in the conventional cell
Cell: a = 8.459 Å, b = 8.471 Å, c = 8.531 Å, α = 90.94 °, β = 90.88 °, γ = 90.26 °
Ba ×2 at 0.5156 0.0204 0.2720; neighbours 12 O at 2.59–3.48 Å
Ba ×2 at 0.0064 0.5052 0.7660; neighbours 12 O at 2.78–3.47 Å
Ba ×2 at 0.0012 0.9902 0.7521; neighbours 12 O at 2.73–3.44 Å
Ba ×2 at 0.4956 0.5038 0.7452; neighbours 12 O at 2.59–3.42 Å
Pr ×2 at 0.2583 0.7560 0.0086; neighbours 6 O at 2.09–2.45 Å
Pr ×2 at 0.2461 0.2567 0.5010; neighbours 6 O at 2.14–2.47 Å
Se ×2 at 0.7692 0.2647 0.5173; neighbours 3 O at 1.77 Å
Se ×2 at 0.7522 0.7486 0.0003; neighbours 6 O at 1.81–1.84 Å
O ×2 at 0.7132 0.9922 0.5306; neighbours 1 Pr at 2.15 Å, 4 Ba at 2.59–3.44 Å
O ×2 at 0.7607 0.9635 0.9885; neighbours 1 Se at 1.83 Å, 1 Pr at 2.38 Å, 4 Ba at 2.90–3.24 Å
O ×2 at 0.7784 0.2440 0.2346; neighbours 1 Pr at 2.09 Å, 4 Ba at 2.73–3.16 Å
O ×2 at 0.2362 0.2664 0.2116; neighbours 1 Se at 1.81 Å, 1 Pr at 2.47 Å, 4 Ba at 2.83–3.20 Å
O ×2 at 0.7445 0.7594 0.2127; neighbours 1 Se at 1.82 Å, 1 Pr at 2.45 Å, 4 Ba at 2.99–3.09 Å
O ×2 at 0.2498 0.7234 0.2761; neighbours 1 Se at 1.77 Å, 1 Pr at 2.31 Å, 4 Ba at 2.90–3.37 Å
O ×2 at 0.4931 0.3121 0.4939; neighbours 1 Pr at 2.14 Å, 4 Ba at 2.59–3.48 Å
O ×2 at 0.4628 0.2443 0.0106; neighbours 1 Se at 1.82 Å, 1 Pr at 2.37 Å, 4 Ba at 2.97–3.27 Å
O ×2 at 0.8089 0.4693 0.4988; neighbours 1 Se at 1.77 Å, 1 Pr at 2.37 Å, 4 Ba at 2.78–3.42 Å
O ×2 at 0.7451 0.5321 0.0067; neighbours 1 Se at 1.84 Å, 1 Pr at 2.44 Å, 4 Ba at 2.86–3.05 Å
O ×2 at 0.9720 0.2141 0.5253; neighbours 1 Se at 1.77 Å, 1 Pr at 2.36 Å, 4 Ba at 2.74–3.47 Å
O ×2 at 0.0313 0.2569 0.9843; neighbours 1 Se at 1.83 Å, 1 Pr at 2.45 Å, 4 Ba at 2.84–3.11 Å
Volume 152.8 Å³ per formula unit, formation energy -2440 kJ/mol

### Sr3Co2LaTa2O12
Space group P1 (No. 1), 40 atoms in the conventional cell
Cell: a = 5.634 Å, b = 5.648 Å, c = 15.692 Å, α = 89.95 °, β = 89.99 °, γ = 89.86 °
Sr ×1 at 0.4819 0.5025 0.6246; neighbours 12 O at 2.50–3.20 Å
Sr ×1 at 0.4778 0.5073 0.1269; neighbours 12 O at 2.51–3.30 Å
Sr ×1 at 0.9791 0.9921 0.1257; neighbours 12 O at 2.51–3.32 Å
Sr ×1 at 0.0282 0.0075 0.8749; neighbours 12 O at 2.51–3.25 Å
Sr ×1 at 0.9729 0.9946 0.6247; neighbours 12 O at 2.49–3.27 Å
Sr ×1 at 0.5230 0.4964 0.3745; neighbours 12 O at 2.50–3.21 Å
La ×1 at 0.0320 0.0048 0.3749; neighbours 12 O at 2.44–3.25 Å
La ×1 at 0.5210 0.4999 0.8760; neighbours 12 O at 2.43–3.22 Å
Ta ×1 at 0.9991 0.5008 0.0041; neighbours 6 O at 1.89–2.10 Å
Ta ×1 at 0.0003 0.5043 0.7486; neighbours 6 O at 1.94–1.99 Å
Ta ×1 at 0.0001 0.5028 0.4982; neighbours 6 O at 1.92–2.03 Å
Ta ×1 at 0.5029 0.9991 0.2494; neighbours 6 O at 1.93–2.08 Å
Co ×1 at 0.0005 0.4985 0.2510; neighbours 6 O at 2.05–2.10 Å
Co ×1 at 0.5007 0.0020 0.9962; neighbours 6 O at 2.07–2.10 Å
Co ×1 at 0.5000 0.9996 0.7498; neighbours 6 O at 1.85–2.09 Å
Co ×1 at 0.5000 0.0000 0.5070; neighbours 6 O at 1.87–2.08 Å
O ×1 at 0.7762 0.2391 0.7653; neighbours 1 Ta at 1.98 Å, 1 Co at 2.08 Å, 3 Sr at 2.58–3.13 Å, 1 La at 2.69 Å
O ×1 at 0.5043 0.0501 0.6245; neighbours 2 Co at 1.87–1.99 Å, 4 Sr at 2.56–3.10 Å
O ×1 at 0.2648 0.2749 0.4835; neighbours 1 Ta at 1.98 Å, 1 Co at 2.07 Å, 3 Sr at 2.57–3.18 Å, 1 La at 2.64 Å
O ×1 at 0.2172 0.7677 0.5165; neighbours 1 Ta at 1.96 Å, 1 Co at 2.07 Å, 3 Sr at 2.53–3.21 Å, 1 La at 2.79 Å
O ×1 at 0.9916 0.5718 0.3786; neighbours 1 Ta at 1.92 Å, 1 Co at 2.05 Å, 2 La at 2.46–3.21 Å, 2 Sr at 2.68–3.02 Å
O ×1 at 0.2257 0.7884 0.2392; neighbours 1 Ta at 1.97 Å, 1 Co at 2.08 Å, 3 Sr at 2.53–3.16 Å, 1 La at 2.69 Å
O ×1 at 0.7162 0.7278 0.2378; neighbours 1 Ta at 1.95 Å, 1 Co at 2.07 Å, 3 Sr at 2.53–2.74 Å, 1 La at 3.20 Å
O ×1 at 0.2787 0.2637 0.2713; neighbours 1 Ta at 1.98 Å, 1 Co at 2.08 Å, 3 Sr at 2.50–3.23 Å, 1 La at 2.59 Å
O ×1 at 0.0104 0.4354 0.1223; neighbours 1 Ta at 1.89 Å, 1 Co at 2.05 Å, 4 Sr at 2.51–3.15 Å
O ×1 at 0.7774 0.2082 0.2725; neighbours 1 Ta at 1.98 Å, 1 Co at 2.10 Å, 1 La at 2.44 Å, 3 Sr at 2.69–3.30 Å
O ×1 at 0.7760 0.2417 0.9770; neighbours 1 Ta at 1.98 Å, 1 Co at 2.08 Å, 3 Sr at 2.52–3.26 Å, 1 La at 2.59 Å
O ×1 at 0.5113 0.0634 0.1285; neighbours 1 Ta at 1.93 Å, 1 Co at 2.10 Å, 4 Sr at 2.51–3.15 Å
O ×1 at 0.2711 0.2891 0.9765; neighbours 1 Ta at 1.99 Å, 1 Co at 2.09 Å, 1 La at 2.43 Å, 3 Sr at 2.64–3.32 Å
O ×1 at 0.7257 0.7146 0.0112; neighbours 1 Ta at 1.96 Å, 1 Co at 2.07 Å, 3 Sr at 2.57–3.20 Å, 1 La at 2.70 Å
O ×1 at 0.2185 0.7680 0.0107; neighbours 1 Ta at 1.96 Å, 1 Co at 2.08 Å, 3 Sr at 2.58–2.76 Å, 1 La at 3.11 Å
O ×1 at 0.4945 0.9318 0.8654; neighbours 2 Co at 1.85–2.09 Å, 2 La at 2.45–3.22 Å, 2 Sr at 2.66–3.04 Å
O ×1 at 0.9859 0.5655 0.8725; neighbours 2 Ta at 1.98–2.10 Å, 2 Sr at 2.51–3.16 Å, 2 La at 2.65–3.04 Å
O ×1 at 0.2181 0.7670 0.7326; neighbours 1 Ta at 1.94 Å, 1 Co at 2.08 Å, 3 Sr at 2.53–2.82 Å, 1 La at 3.20 Å
O ×1 at 0.7292 0.7160 0.7326; neighbours 1 Ta at 1.95 Å, 1 Co at 2.07 Å, 3 Sr at 2.51–3.25 Å, 1 La at 2.82 Å
O ×1 at 0.2747 0.2890 0.7675; neighbours 1 Ta at 1.99 Å, 1 Co at 2.09 Å, 1 La at 2.50 Å, 3 Sr at 2.70–3.27 Å
O ×1 at 0.0114 0.4333 0.6251; neighbours 2 Ta at 1.98–2.03 Å, 4 Sr at 2.49–3.18 Å
O ×1 at 0.7854 0.2250 0.4839; neighbours 1 Ta at 2.00 Å, 1 Co at 2.08 Å, 1 La at 2.53 Å, 3 Sr at 2.73–3.20 Å
O ×1 at 0.7311 0.7157 0.5179; neighbours 1 Ta at 1.96 Å, 1 Co at 2.07 Å, 3 Sr at 2.50–2.83 Å, 1 La at 3.25 Å
O ×1 at 0.4850 0.9411 0.3803; neighbours 1 Co at 2.02 Å, 1 Ta at 2.08 Å, 2 Sr at 2.52–3.15 Å, 2 La at 2.58–3.10 Å
Volume 249.7 Å³ per formula unit, formation energy -5691 kJ/mol